## Relaxed crystal structures (calculated, ±0.05 eV per atom)

### Li4Mn3Fe5O16
Space group P1 (No. 1), 28 atoms in the conventional cell
Cell: a = 5.720 Å, b = 5.775 Å, c = 9.388 Å, α = 90.73 °, β = 90.34 °, γ = 119.68 °
Li ×1 at 0.3276 0.6571 0.8921; neighbours 4 O at 1.89–2.00 Å
Li ×1 at 0.0143 0.0172 0.9966; neighbours 4 O at 1.74–1.93 Å
Li ×1 at 0.0012 0.0005 0.4958; neighbours 4 O at 1.75–1.90 Å
Li ×1 at 0.6572 0.3265 0.3934; neighbours 4 O at 1.91–1.99 Å
Mn ×1 at 0.1748 0.3448 0.2166; neighbours 6 O at 1.88–1.95 Å
Mn ×1 at 0.3378 0.1677 0.7157; neighbours 6 O at 1.88–1.95 Å, 1 Mn at 2.81 Å
Mn ×1 at 0.8284 0.1677 0.7146; neighbours 6 O at 1.87–1.95 Å, 1 Mn at 2.81 Å
Fe ×1 at 0.1710 0.8322 0.2139; neighbours 6 O at 1.83–2.07 Å
Fe ×1 at 0.3291 0.6659 0.4940; neighbours 6 O at 1.96–2.11 Å
Fe ×1 at 0.6650 0.8362 0.2131; neighbours 6 O at 1.97–2.02 Å
Fe ×1 at 0.8281 0.6596 0.7129; neighbours 6 O at 1.98–2.01 Å
Fe ×1 at 0.6745 0.3389 0.9943; neighbours 6 O at 1.96–2.15 Å
O ×1 at 0.1665 0.8419 0.6010; neighbours 1 Li at 1.89 Å, 1 Mn at 1.94 Å, 2 Fe at 1.96–2.00 Å
O ×1 at 0.4617 0.9603 0.3361; neighbours 3 Fe at 1.83–2.11 Å, 1 Li at 1.91 Å
O ×1 at 0.3198 0.6577 0.1051; neighbours 2 Fe at 1.90–1.98 Å, 1 Mn at 1.90 Å, 1 Li at 2.00 Å
O ×1 at 0.0187 0.0152 0.3099; neighbours 1 Li at 1.75 Å, 1 Mn at 1.89 Å, 2 Fe at 1.89–1.97 Å
O ×1 at 0.0057 0.0122 0.8108; neighbours 1 Li at 1.74 Å, 2 Mn at 1.89 Å, 1 Fe at 1.98 Å
O ×1 at 0.6735 0.8441 0.5980; neighbours 1 Li at 1.90 Å, 1 Mn at 1.94 Å, 2 Fe at 1.96–2.01 Å
O ×1 at 0.0303 0.5019 0.3390; neighbours 1 Mn at 1.89 Å, 1 Li at 1.93 Å, 2 Fe at 2.05 Å
O ×1 at 0.4777 0.5164 0.3385; neighbours 1 Mn at 1.88 Å, 1 Li at 1.91 Å, 2 Fe at 2.01–2.08 Å
O ×1 at 0.8578 0.6849 0.0979; neighbours 3 Fe at 1.89–2.02 Å, 1 Li at 1.93 Å
O ×1 at 0.1584 0.3193 0.6057; neighbours 1 Li at 1.89 Å, 2 Mn at 1.95 Å, 1 Fe at 2.05 Å
O ×1 at 0.5071 0.4678 0.8372; neighbours 1 Mn at 1.88 Å, 1 Li at 1.90 Å, 2 Fe at 2.00–2.09 Å
O ×1 at 0.9610 0.4660 0.8358; neighbours 1 Mn at 1.87 Å, 1 Li at 1.89 Å, 2 Fe at 2.01–2.07 Å
O ×1 at 0.6540 0.3127 0.6053; neighbours 2 Mn at 1.89 Å, 1 Li at 1.99 Å, 1 Fe at 2.00 Å
O ×1 at 0.3374 0.1830 0.1015; neighbours 1 Li at 1.87 Å, 1 Mn at 1.94 Å, 2 Fe at 1.97–2.07 Å
O ×1 at 0.5166 0.0318 0.8313; neighbours 2 Mn at 1.91 Å, 1 Li at 1.97 Å, 1 Fe at 2.15 Å
O ×1 at 0.8456 0.1720 0.1017; neighbours 1 Li at 1.88 Å, 1 Mn at 1.95 Å, 2 Fe at 1.96–2.00 Å
Volume 269.4 Å³ per formula unit, formation energy -52.35 eV per formula unit

### CsSmO2
Space group P6_3/mmc (No. 194), 8 atoms in the conventional cell
Cell: a = 3.608 Å, c = 13.562 Å
Cs ×2 at 0.3333 0.6667 0.7500; neighbours 6 O at 3.07 Å
Sm ×2 at 0.0000 0.0000 0.5000; neighbours 6 O at 2.37 Å
O ×4 at 0.3333 0.6667 0.0838; neighbours 3 Sm at 2.37 Å, 3 Cs at 3.07 Å
Volume 76.5 Å³ per formula unit, formation energy -11.59 eV per formula unit
Same arrangement of atoms: CsTlO2, CsYbSe2, Pr2CBr, CsTmO2

### YbDyZn2
Space group Fm-3m (No. 225), 16 atoms in the conventional cell
Cell: a = 7.122 Å
Yb ×4 at 0.5000 0.0000 0.0000; neighbours 8 Zn at 3.08 Å, 6 Dy at 3.56 Å
Dy ×4 at 0.0000 0.5000 0.5000; neighbours 8 Zn at 3.08 Å, 6 Yb at 3.56 Å
Zn ×8 at 0.7500 0.7500 0.7500; neighbours 4 Yb at 3.08 Å, 4 Dy at 3.08 Å
Volume 90.3 Å³ per formula unit, formation energy -1.21 eV per formula unit
Same arrangement of atoms: Mg2DySc, NdTmZn2, CaYbPb2, CaMg2Sm

### Er2Co2Ga
Space group Immm (No. 71), 10 atoms in the conventional cell
Cell: a = 4.026 Å, b = 5.373 Å, c = 8.221 Å
Er ×4 at 0.0000 0.5000 0.2948; neighbours 6 Co at 2.85–2.88 Å, 4 Ga at 3.15–3.17 Å, 7 Er at 3.37–4.03 Å
Ga ×2 at 0.0000 0.0000 0.5000; neighbours 4 Co at 2.51 Å, 8 Er at 3.15–3.17 Å
Co ×4 at 0.5000 0.7197 0.5000; neighbours 2 Co at 2.36–3.01 Å, 2 Ga at 2.51 Å, 6 Er at 2.85–2.88 Å
Volume 88.9 Å³ per formula unit, formation energy -2.27 eV per formula unit

### Ba2MgO3
Space group C2/c (No. 15), 48 atoms in the conventional cell
Cell: a = 5.852 Å, b = 11.364 Å, c = 12.564 Å, β = 93.13 °
Ba ×8 at 0.7422 0.6066 0.4251; neighbours 7 O at 2.68–3.14 Å
Ba ×8 at 0.7333 0.7054 0.8491; neighbours 7 O at 2.64–3.29 Å
Mg ×8 at 0.7661 0.5004 0.6657; neighbours 4 O at 1.93–1.98 Å
O ×8 at 0.7241 0.5975 0.0362; neighbours 1 Mg at 1.98 Å, 5 Ba at 2.65–3.14 Å
O ×8 at 0.8211 0.6685 0.6328; neighbours 1 Mg at 1.98 Å, 5 Ba at 2.64–3.29 Å
O ×4 at 0.0000 0.5891 0.2500; neighbours 2 Mg at 1.97 Å, 4 Ba at 2.74–2.95 Å
O ×4 at 0.0000 0.9989 0.2500; neighbours 2 Mg at 1.93 Å, 4 Ba at 2.83–2.94 Å
Volume 104.3 Å³ per formula unit, formation energy -17.46 eV per formula unit

### IrN5S2Cl4O6
Space group P2_1/c (No. 14), 36 atoms in the conventional cell
Cell: a = 8.938 Å, b = 6.350 Å, c = 13.611 Å, β = 116.66 °
Ir ×2 at 0.5000 0.5000 0.5000; neighbours 2 S at 2.28 Å, 4 Cl at 2.30 Å
S ×4 at 0.3874 0.1231 0.8238; neighbours 2 O at 1.41 Å, 1 Ir at 2.28 Å
N ×4 at 0.9068 0.0640 0.8686; neighbours 1 N at 1.12 Å
N ×4 at 0.9832 0.1312 0.8293; neighbours 1 N at 1.12 Å, 1 O at 1.19 Å
N ×2 at 0.0000 0.5000 0.0000
Cl ×4 at 0.3569 0.2486 0.5464; neighbours 1 Ir at 2.30 Å
Cl ×4 at 0.7231 0.2715 0.5498; neighbours 1 Ir at 2.31 Å
O ×4 at 0.0636 0.2035 0.7874; neighbours 1 N at 1.19 Å
O ×4 at 0.3183 0.9750 0.7372; neighbours 1 S at 1.42 Å
O ×4 at 0.3974 0.3414 0.8073; neighbours 1 S at 1.41 Å
Volume 345.2 Å³ per formula unit, formation energy -1.86 eV per formula unit

### NaNbO3
Space group P-1 (No. 2), 120 atoms in the conventional cell
Cell: a = 7.778 Å, b = 7.823 Å, c = 23.155 Å, α = 89.78 °, β = 89.96 °, γ = 89.69 °
Na ×2 at 0.7463 0.5181 0.5034; neighbours 9 O at 2.38–3.05 Å
Na ×2 at 0.7454 0.0195 0.9965; neighbours 8 O at 2.38–2.79 Å
Na ×2 at 0.7401 0.5055 0.6705; neighbours 9 O at 2.31–2.90 Å
Na ×2 at 0.7397 0.0016 0.8341; neighbours 8 O at 2.28–2.94 Å
Na ×2 at 0.7433 0.4603 0.8334; neighbours 8 O at 2.33–2.93 Å
Na ×2 at 0.7378 0.9995 0.6682; neighbours 10 O at 2.29–3.01 Å
Na ×2 at 0.7490 0.5009 0.9946; neighbours 10 O at 2.37–3.02 Å
Na ×2 at 0.7479 0.0030 0.5054; neighbours 10 O at 2.37–3.05 Å
Na ×2 at 0.7695 0.5214 0.1673; neighbours 10 O at 2.47–2.99 Å
Na ×2 at 0.7591 0.0283 0.3369; neighbours 9 O at 2.34–3.01 Å
Na ×2 at 0.7616 0.5136 0.3382; neighbours 9 O at 2.34–3.00 Å
Na ×2 at 0.7597 0.0210 0.1665; neighbours 10 O at 2.49–2.82 Å
Nb ×2 at 0.9856 0.2381 0.5810; neighbours 6 O at 1.87–2.14 Å
Nb ×2 at 0.4882 0.7348 0.9160; neighbours 6 O at 1.86–2.15 Å
Nb ×2 at 0.5124 0.7653 0.4166; neighbours 6 O at 1.87–2.13 Å
Nb ×2 at 0.0150 0.2614 0.0817; neighbours 6 O at 1.86–2.15 Å
Nb ×2 at 0.0086 0.2661 0.4145; neighbours 6 O at 1.87–2.14 Å
Nb ×2 at 0.5175 0.7597 0.0830; neighbours 6 O at 1.86–2.13 Å
Nb ×2 at 0.4830 0.7388 0.5835; neighbours 6 O at 1.87–2.12 Å
Nb ×2 at 0.9947 0.2340 0.9154; neighbours 6 O at 1.86–2.16 Å
Nb ×2 at 0.0165 0.2573 0.2469; neighbours 6 O at 1.85–2.15 Å
Nb ×2 at 0.5156 0.7578 0.2533; neighbours 6 O at 1.85–2.14 Å
Nb ×2 at 0.4900 0.7376 0.7536; neighbours 6 O at 1.86–2.15 Å
Nb ×2 at 0.9908 0.2380 0.7468; neighbours 6 O at 1.85–2.16 Å
O ×2 at 0.7486 0.2782 0.0980; neighbours 2 Nb at 1.87–2.11 Å, 3 Na at 2.50–2.96 Å
O ×2 at 0.7487 0.7776 0.4013; neighbours 2 Nb at 1.87–2.11 Å, 3 Na at 2.46–2.99 Å
O ×2 at 0.7537 0.2141 0.9079; neighbours 2 Nb at 1.89–2.13 Å, 4 Na at 2.39–3.02 Å
O ×2 at 0.7521 0.7111 0.5928; neighbours 2 Nb at 1.88–2.11 Å, 4 Na at 2.41–3.05 Å
O ×2 at 0.7528 0.2169 0.7603; neighbours 2 Nb at 1.89–2.12 Å, 3 Na at 2.40–2.74 Å
O ×2 at 0.7505 0.7880 0.7370; neighbours 2 Nb at 1.88–2.10 Å, 3 Na at 2.29–2.81 Å
O ×2 at 0.7508 0.2858 0.5699; neighbours 2 Nb at 1.88–2.11 Å, 3 Na at 2.38–2.90 Å
O ×2 at 0.7505 0.7910 0.9287; neighbours 2 Nb at 1.88–2.11 Å, 3 Na at 2.38–2.74 Å
O ×2 at 0.7501 0.2012 0.4274; neighbours 2 Nb at 1.89–2.10 Å, 3 Na at 2.38–3.05 Å
O ×2 at 0.7496 0.6969 0.0728; neighbours 2 Nb at 1.88–2.08 Å, 2 Na at 2.38–2.58 Å
O ×2 at 0.7483 0.2746 0.2371; neighbours 2 Nb at 1.87–2.10 Å, 4 Na at 2.52–3.01 Å
O ×2 at 0.7489 0.6979 0.2585; neighbours 2 Nb at 1.88–2.09 Å, 2 Na at 2.34–2.53 Å
O ×2 at 0.0378 0.2130 0.5006; neighbours 2 Nb at 1.92–2.05 Å, 3 Na at 2.37–2.80 Å
O ×2 at 0.4629 0.7202 0.9993; neighbours 2 Nb at 1.94–2.01 Å, 3 Na at 2.40–2.80 Å
O ×2 at 0.5387 0.7801 0.4994; neighbours 2 Nb at 1.93–2.02 Å, 3 Na at 2.40–2.80 Å
O ×2 at 0.9657 0.2875 0.0008; neighbours 2 Nb at 1.92–2.03 Å, 3 Na at 2.37–2.78 Å
O ×2 at 0.9610 0.2776 0.3332; neighbours 2 Nb at 1.92–2.05 Å, 3 Na at 2.41–2.89 Å
O ×2 at 0.5280 0.7677 0.1663; neighbours 2 Nb at 1.93–2.02 Å, 4 Na at 2.68–2.77 Å
O ×2 at 0.4675 0.7259 0.6663; neighbours 2 Nb at 1.92–2.03 Å, 4 Na at 2.59–3.01 Å
O ×2 at 0.0394 0.2280 0.8337; neighbours 2 Nb at 1.92–2.05 Å, 4 Na at 2.47–2.94 Å
O ×2 at 0.0263 0.1952 0.1670; neighbours 2 Nb at 1.92–2.04 Å, 2 Na at 2.38–2.49 Å
O ×2 at 0.4610 0.7112 0.3334; neighbours 2 Nb at 1.94–2.01 Å, 3 Na at 2.31–2.80 Å
O ×2 at 0.5322 0.7976 0.8331; neighbours 2 Nb at 1.93–2.01 Å, 2 Na at 2.28–2.67 Å
O ×2 at 0.9694 0.2981 0.6669; neighbours 2 Nb at 1.91–2.05 Å, 3 Na at 2.41–2.96 Å
O ×2 at 0.0412 0.5037 0.5711; neighbours 2 Nb at 1.87–2.14 Å, 3 Na at 2.39–2.78 Å
O ×2 at 0.4617 0.0060 0.9274; neighbours 2 Nb at 1.86–2.15 Å, 3 Na at 2.40–2.78 Å
O ×2 at 0.5375 0.4964 0.4275; neighbours 2 Nb at 1.87–2.13 Å, 3 Na at 2.40–2.73 Å
O ×2 at 0.9569 0.9953 0.0707; neighbours 2 Nb at 1.86–2.15 Å, 3 Na at 2.39–2.79 Å
O ×2 at 0.0353 0.4914 0.2368; neighbours 2 Nb at 1.85–2.16 Å, 3 Na at 2.40–2.77 Å
O ×2 at 0.5362 0.9923 0.2618; neighbours 2 Nb at 1.85–2.15 Å, 3 Na at 2.47–2.82 Å
O ×2 at 0.5406 0.5063 0.7602; neighbours 2 Nb at 1.86–2.14 Å, 3 Na at 2.34–2.95 Å
O ×2 at 0.0392 0.0076 0.7372; neighbours 2 Nb at 1.85–2.15 Å, 3 Na at 2.34–2.84 Å
O ×2 at 0.0385 0.4934 0.0960; neighbours 2 Nb at 1.86–2.16 Å, 3 Na at 2.39–2.67 Å
O ×2 at 0.4601 0.9977 0.4072; neighbours 2 Nb at 1.87–2.12 Å, 3 Na at 2.33–2.85 Å
O ×2 at 0.5431 0.5045 0.9071; neighbours 2 Nb at 1.86–2.13 Å, 3 Na at 2.33–2.99 Å
O ×2 at 0.9623 0.0045 0.5959; neighbours 2 Nb at 1.87–2.14 Å, 3 Na at 2.42–2.68 Å
Volume 58.7 Å³ per formula unit, formation energy -13.61 eV per formula unit

### ScNi4As2
Space group P4_2/mnm (No. 136), 14 atoms in the conventional cell
Cell: a = 7.062 Å, c = 3.719 Å
Sc ×2 at 0.5000 0.5000 0.0000; neighbours 6 As at 2.83–2.86 Å, 12 Ni at 3.10–3.13 Å, 2 Sc at 3.72 Å
Ni ×8 at 0.5893 0.1556 0.5000; neighbours 3 As at 2.34 Å, 6 Ni at 2.53–2.58 Å, 3 Sc at 3.10–3.13 Å
As ×4 at 0.7170 0.7170 0.5000; neighbours 6 Ni at 2.34 Å, 3 Sc at 2.83–2.86 Å
Volume 92.7 Å³ per formula unit, formation energy -4.70 eV per formula unit
Same arrangement of atoms: HfNi4P2, ZrNi4P2, SmRe4Si2, DyNi4As2